Crystal structures (calculated, ±3 kJ/mol per atom)

### Mg14CdCO16
Space group Pm (No. 6), 32 atoms in the conventional cell
Cell: a = 4.181 Å, b = 8.686 Å, c = 8.462 Å, β = 90.46 °
Mg ×1 at 0.9962 0.0000 0.0034
Mg ×1 at 0.9983 0.0000 0.4942
Mg ×1 at 0.4811 0.5000 0.7430
Mg ×1 at 0.5034 0.5000 0.2632
Mg ×1 at 0.4951 0.0000 0.7497
Mg ×1 at 0.4984 0.0000 0.2487
Mg ×2 at 0.4957 0.7544 0.9989
Mg ×2 at 0.4985 0.7613 0.4998
Mg ×2 at 0.9949 0.7662 0.7438
Mg ×2 at 0.9995 0.7425 0.2598
Cd ×1 at 0.9922 0.5000 0.9990
C ×1 at 0.9620 0.5000 0.5498
O ×2 at 0.9959 0.7632 0.9935
O ×2 at 0.9993 0.7732 0.5022
O ×2 at 0.4936 0.7474 0.7464
O ×2 at 0.4992 0.7440 0.2520
O ×1 at 0.4919 0.5000 0.9808
O ×1 at 0.6506 0.5000 0.5146
O ×1 at 0.4962 0.0000 0.9993
O ×1 at 0.4984 0.0000 0.4991
O ×1 at 0.9847 0.5000 0.7150
O ×1 at 0.0052 0.5000 0.2480
O ×1 at 0.9951 0.0000 0.7520
O ×1 at 0.9984 0.0000 0.2470
Volume 307.3 Å³ per formula unit, formation energy -8367 kJ/mol

### Tl2Ba2MgCuO6
Space group C2 (No. 5), 24 atoms in the conventional cell
Cell: a = 5.352 Å, b = 5.352 Å, c = 14.144 Å, β = 91.09 °
Ba ×4 at 0.9935 0.5759 0.8629
Mg ×2 at 0.0000 0.5514 0.5000
Tl ×4 at 0.5437 0.5142 0.6525
Cu ×2 at 0.0000 0.0765 0.0000
O ×4 at 0.9826 0.0835 0.7987
O ×4 at 0.2499 0.3265 0.0001
O ×4 at 0.7498 0.3024 0.4391
Volume 202.5 Å³ per formula unit, formation energy -1954 kJ/mol

### CaMnSi4O10
Space group P4/ncc (No. 130), 64 atoms in the conventional cell, origin choice 2
Cell: a = 7.443 Å, c = 15.051 Å
Ca ×4 at 0.2500 0.7500 0.5000
Mn ×4 at 0.2500 0.2500 0.5717
Si ×16 at 0.9188 0.5024 0.6474
O ×16 at 0.9952 0.3565 0.5809
O ×16 at 0.0041 0.2971 0.3725
O ×8 at 0.4558 0.9558 0.2500
Volume 208.4 Å³ per formula unit, formation energy -4782 kJ/mol
Same arrangement of atoms: CaNiSi4O10, SrCrSi4O10, CaWSi4O10, CaCoSi4O10

### CuSO9
Space group P-1 (No. 2), 22 atoms in the conventional cell
Cell: a = 4.950 Å, b = 5.938 Å, c = 10.020 Å, α = 106.18 °, β = 90.33 °, γ = 93.85 °
Cu ×1 at 0.0000 0.0000 0.0000
Cu ×1 at 0.0000 0.0000 0.5000
S ×2 at 0.1656 0.4738 0.7303
O ×2 at 0.0454 0.6136 0.8502
O ×2 at 0.9826 0.2771 0.6523
O ×2 at 0.1709 0.6507 0.6102
O ×2 at 0.4444 0.4352 0.7265
O ×2 at 0.7055 0.0435 0.8777
O ×2 at 0.7308 0.8889 0.1131
O ×2 at 0.5439 0.9481 0.5388
O ×2 at 0.9945 0.8102 0.6382
O ×2 at 0.4832 0.8199 0.0531
Volume 141.1 Å³ per formula unit, formation energy -398 kJ/mol

* * *

Crystal structures (±1.2 kcal/mol per atom)

MnCuIn
Space group Pm (No. 6), 12 atoms in the conventional cell
Cell: a = 5.189 Å, b = 8.555 Å, c = 5.213 Å, β = 118.68 °
Mn ×2 at 0.6821 0.3158 0.3450; neighbours 7 Cu at 2.88–3.29 Å, 5 In at 3.01–3.23 Å, 4 Mn at 3.01–3.15 Å
Mn ×2 at 0.3504 0.2504 0.6994; neighbours 5 Cu at 2.57–3.34 Å, 4 In at 2.77–2.87 Å, 3 Mn at 3.01–3.12 Å
In ×1 at 0.1748 0.5000 0.3148; neighbours 6 Cu at 2.59–2.68 Å, 6 Mn at 2.77–3.07 Å
In ×1 at 0.3336 0.0000 0.3258; neighbours 2 Cu at 2.86 Å, 4 Mn at 2.87–3.23 Å, 6 In at 2.91–3.21 Å
In ×1 at 0.6850 0.0000 0.0279; neighbours 2 Cu at 2.73 Å, 4 Mn at 2.77–3.17 Å, 6 In at 2.91–3.21 Å
In ×1 at 0.9859 0.0000 0.6661; neighbours 2 Cu at 2.68 Å, 4 Mn at 2.81–3.17 Å, 6 In at 2.92–3.19 Å
Cu ×2 at 0.9785 0.2507 0.9704; neighbours 2 Cu at 2.57 Å, 4 In at 2.66–2.86 Å, 6 Mn at 2.86–3.34 Å
Cu ×1 at 0.6626 0.5000 0.8353; neighbours 4 Cu at 2.55–2.65 Å, 6 Mn at 2.57–3.05 Å, 2 In at 2.63–2.68 Å
Cu ×1 at 0.1361 0.5000 0.8006; neighbours 4 Cu at 2.55–2.65 Å, 6 Mn at 2.58–3.29 Å, 2 In at 2.59–2.64 Å
Volume 50.8 Å³ per formula unit, formation energy 6 kcal/mol

PrS3
Space group P6_3mc (No. 186), 8 atoms in the conventional cell
Cell: a = 5.461 Å, c = 6.737 Å
Pr ×2 at 0.6667 0.3333 0.1466; neighbours 9 S at 2.88–2.91 Å
S ×6 at 0.3319 0.1660 0.7845; neighbours 3 Pr at 2.88–2.91 Å
Volume 87.0 Å³ per formula unit, formation energy -104 kcal/mol
Same arrangement of atoms: PmS3, LaSe3, NdS3

LiH2N
Space group P2/c (No. 13), 8 atoms in the conventional cell
Cell: a = 3.340 Å, b = 5.238 Å, c = 4.749 Å, β = 127.19 °
Li ×2 at 0.0000 0.0461 0.2500; neighbours 4 N at 2.06–2.10 Å
H ×4 at 0.3813 0.3219 0.8522; neighbours 1 N at 1.02 Å
N ×2 at 0.5000 0.1976 0.7500; neighbours 2 H at 1.02 Å, 4 Li at 2.06–2.10 Å
Volume 33.1 Å³ per formula unit, formation energy -48 kcal/mol

BaCeInNbO6
Space group P4_2/mmc (No. 131), 20 atoms in the conventional cell
Cell: a = 5.970 Å, c = 8.453 Å
Ba ×2 at 0.5000 0.5000 0.7500; neighbours 12 O at 2.93–2.99 Å
Ce ×2 at 0.0000 0.5000 0.5000; neighbours 6 O at 2.23 Å
Nb ×2 at 0.0000 0.5000 0.0000; neighbours 6 O at 1.99 Å
In ×2 at 0.0000 0.0000 0.2500
O ×8 at 0.2459 0.7260 0.0000; neighbours 1 Nb at 1.99 Å, 1 Ce at 2.23 Å, 2 Ba at 2.93 Å
O ×4 at 0.0000 0.5000 0.7646; neighbours 1 Nb at 1.99 Å, 1 Ce at 2.24 Å, 2 Ba at 2.99 Å
Volume 150.6 Å³ per formula unit, formation energy -666 kcal/mol